# Crystal structures (computed, from a machine-learned potential, ±1.2 kcal/mol per atom)

TbAsO2
Space group Cm (No. 8), 32 atoms in the conventional cell
Cell: a = 11.405 Å, b = 8.043 Å, c = 7.205 Å, β = 126.89 °
Tb ×4 at 0.8852 0.7585 0.3095; neighbours 6 O at 2.18–2.66 Å
Tb ×2 at 0.0996 0.5000 0.8981; neighbours 6 O at 2.18–2.44 Å
Tb ×2 at 0.6676 0.0000 0.4200; neighbours 6 O at 2.19–2.56 Å
As ×4 at 0.7636 0.3095 0.8173; neighbours 1 O at 1.81 Å, 2 As at 2.46–2.50 Å
As ×2 at 0.7049 0.5000 0.5048; neighbours 1 O at 1.76 Å, 2 As at 2.46 Å
As ×2 at 0.6118 0.5000 0.8697; neighbours 1 O at 1.82 Å, 2 As at 2.50 Å
O ×4 at 0.6630 0.8193 0.1876; neighbours 3 Tb at 2.18–2.27 Å
O ×2 at 0.8382 0.0000 0.1137; neighbours 3 Tb at 2.18–2.27 Å
O ×2 at 0.9378 0.0000 0.5813; neighbours 1 As at 1.82 Å, 3 Tb at 2.56 Å
O ×4 at 0.1129 0.6681 0.6296; neighbours 1 As at 1.81 Å, 3 Tb at 2.32–2.44 Å
O ×2 at 0.8653 0.5000 0.5203; neighbours 1 As at 1.76 Å, 3 Tb at 2.41–2.66 Å
O ×2 at 0.4261 0.0000 0.2040; neighbours 3 Tb at 2.20–2.35 Å
Volume 66.1 Å³ per formula unit, formation energy -221 kcal/mol

K2FeCl5O
Space group Pnma (No. 62), 36 atoms in the conventional cell
Cell: a = 13.111 Å, b = 9.424 Å, c = 6.651 Å
K ×8 at 0.3657 0.5050 0.2165; neighbours 10 Cl at 3.16–3.38 Å, 1 O at 3.35 Å
Fe ×4 at 0.1088 0.7500 0.2164; neighbours 1 O at 1.66 Å, 5 Cl at 2.26–2.36 Å
Cl ×4 at 0.0033 0.7500 0.4867; neighbours 1 Fe at 2.27 Å, 4 K at 3.23–3.33 Å
Cl ×4 at 0.2464 0.7500 0.4452; neighbours 1 Fe at 2.36 Å, 4 K at 3.18–3.35 Å
Cl ×4 at 0.2257 0.7500 0.9672; neighbours 1 Fe at 2.26 Å, 4 K at 3.16–3.38 Å
Cl ×8 at 0.1121 0.5100 0.2188; neighbours 1 Fe at 2.26 Å, 4 K at 3.26–3.36 Å
O ×4 at 0.0115 0.7500 0.0570; neighbours 1 Fe at 1.66 Å, 2 K at 3.35 Å
Volume 205.5 Å³ per formula unit, formation energy -285 kcal/mol

Ca5P3O13
Space group P6_3/m (No. 176), 42 atoms in the conventional cell
Cell: a = 9.404 Å, c = 6.837 Å
Ca ×4 at 0.6667 0.3333 0.0013; neighbours 9 O at 2.40–2.79 Å
Ca ×6 at 0.2539 0.0044 0.2500; neighbours 7 O at 2.33–2.73 Å
P ×6 at 0.0313 0.6320 0.2500; neighbours 4 O at 1.53 Å
O ×6 at 0.8450 0.5150 0.2500; neighbours 1 P at 1.53 Å, 3 Ca at 2.40–2.73 Å
O ×6 at 0.1243 0.5355 0.2500; neighbours 1 P at 1.54 Å, 3 Ca at 2.33–2.43 Å
O ×12 at 0.0868 0.7432 0.0690; neighbours 1 P at 1.53 Å, 3 Ca at 2.33–2.79 Å
O ×2 at 0.0000 0.0000 0.2500; neighbours 3 Ca at 2.37 Å
Volume 261.8 Å³ per formula unit, formation energy -1543 kcal/mol

CuSm5Se8
Space group I-4 (No. 82), 28 atoms in the conventional cell
Cell: a = 8.606 Å, c = 8.836 Å
Sm ×8 at 0.3722 0.7485 0.6176; neighbours 8 Se at 2.87–3.25 Å
Sm ×2 at 0.0000 0.0000 0.5000; neighbours 8 Se at 2.88–3.13 Å
Cu ×2 at 0.5000 0.0000 0.2500; neighbours 4 Se at 2.75 Å
Se ×8 at 0.1905 0.0660 0.2056; neighbours 1 Cu at 2.75 Å, 5 Sm at 2.87–3.25 Å
Se ×8 at 0.1816 0.4226 0.0661; neighbours 5 Sm at 2.88–3.09 Å
Volume 327.2 Å³ per formula unit, formation energy -619 kcal/mol

Li2CoVO5
Space group P4/nmm (No. 129), 18 atoms in the conventional cell, origin choice 2
Cell: a = 6.516 Å, c = 4.509 Å
Li ×4 at 0.0000 0.0000 0.0000; neighbours 4 O at 2.00 Å
V ×2 at 0.2500 0.2500 0.6197; neighbours 5 O at 1.63–1.86 Å
Co ×2 at 0.7500 0.2500 0.5000; neighbours 4 O at 1.84 Å
O ×8 at 0.7500 0.0230 0.2571; neighbours 1 Co at 1.84 Å, 1 V at 1.86 Å, 2 Li at 2.00 Å
O ×2 at 0.2500 0.2500 0.2582; neighbours 1 V at 1.63 Å
Volume 95.7 Å³ per formula unit, formation energy -418 kcal/mol

SrPtSn
Space group Pnma (No. 62), 12 atoms in the conventional cell
Cell: a = 7.606 Å, b = 4.685 Å, c = 7.954 Å
Sr ×4 at 0.9819 0.7500 0.1832; neighbours 6 Pt at 3.13–3.75 Å, 6 Sn at 3.31–3.48 Å, 6 Sr at 3.75–4.68 Å
Sn ×4 at 0.3371 0.7500 0.9248; neighbours 4 Pt at 2.74–2.79 Å, 6 Sr at 3.31–3.48 Å
Pt ×4 at 0.7977 0.2500 0.3947; neighbours 4 Sn at 2.74–2.79 Å, 6 Sr at 3.13–3.75 Å
Volume 70.9 Å³ per formula unit, formation energy -60 kcal/mol